# Crystal structures (computed, machine-learned potential, ±1.2 kcal/mol per atom)

CaPd2Sn
Space group Cm (No. 8), 8 atoms in the conventional cell
Cell: a = 9.823 Å, b = 3.417 Å, c = 4.690 Å, β = 105.46 °
Ca ×2; neighbours 7 Pd at 2.80–2.94 Å, 4 Sn at 3.19–3.25 Å, 2 Ca at 3.42 Å
Sn ×2; neighbours 7 Pd at 2.76–3.05 Å, 4 Ca at 3.19–3.25 Å, 2 Sn at 3.42 Å
Pd ×2; neighbours 4 Sn at 2.76–3.05 Å, 3 Ca at 2.80–2.94 Å, 5 Pd at 3.04–3.42 Å
Pd ×2; neighbours 3 Sn at 2.78–2.87 Å, 4 Ca at 2.89–2.91 Å, 5 Pd at 3.04–3.42 Å
Volume 75.8 Å³ per formula unit, formation energy -60 kcal/mol

---

CaPdSn2
Space group Cmcm (No. 63), 16 atoms in the conventional cell
Cell: a = 4.412 Å, b = 11.062 Å, c = 7.386 Å
Ca ×4; neighbours 3 Pd at 3.03–3.34 Å, 10 Sn at 3.20–3.55 Å, 2 Ca at 4.01 Å
Sn ×8; neighbours 3 Pd at 2.76–2.78 Å, 4 Sn at 3.02–3.34 Å, 5 Ca at 3.20–3.55 Å
Pd ×4; neighbours 6 Sn at 2.76–2.78 Å, 3 Ca at 3.03–3.34 Å
Volume 90.1 Å³ per formula unit, formation energy -65 kcal/mol

---

CaTbPd2
Space group Fm-3m (No. 225), 16 atoms in the conventional cell
Cell: a = 6.962 Å
Ca ×4; neighbours 8 Pd at 3.01 Å, 6 Tb at 3.48 Å
Tb ×4; neighbours 8 Pd at 3.01 Å, 6 Ca at 3.48 Å
Pd ×8; neighbours 4 Ca at 3.01 Å, 4 Tb at 3.01 Å
Volume 84.4 Å³ per formula unit, formation energy -68 kcal/mol

---

CaTmPd2
Space group Fm-3m (No. 225), 16 atoms in the conventional cell
Cell: a = 6.903 Å
Ca ×4; neighbours 8 Pd at 2.99 Å, 6 Tm at 3.45 Å
Tm ×4; neighbours 8 Pd at 2.99 Å, 6 Ca at 3.45 Å
Pd ×8; neighbours 4 Ca at 2.99 Å, 4 Tm at 2.99 Å, 6 Pd at 3.45 Å
Volume 82.2 Å³ per formula unit, formation energy -71 kcal/mol

---

CaYPd2
Space group Amm2 (No. 38), 8 atoms in the conventional cell
Cell: a = 4.404 Å, b = 3.798 Å, c = 10.673 Å
Ca ×2; neighbours 7 Pd at 2.94–3.05 Å, 6 Y at 3.69–3.75 Å, 2 Ca at 3.80 Å
Y ×2; neighbours 7 Pd at 2.96–3.02 Å, 6 Ca at 3.69–3.75 Å, 4 Y at 3.80–4.40 Å
Pd ×2; neighbours 2 Pd at 2.81 Å, 3 Ca at 2.94–3.05 Å, 4 Y at 2.96 Å
Pd ×2; neighbours 2 Pd at 2.81 Å, 4 Ca at 2.98 Å, 3 Y at 2.99–3.02 Å
Volume 89.3 Å³ per formula unit, formation energy -70 kcal/mol

---

CaYbPd2
Space group Fm-3m (No. 225), 16 atoms in the conventional cell
Cell: a = 6.946 Å
Ca ×4; neighbours 8 Pd at 3.01 Å, 6 Yb at 3.47 Å
Yb ×4; neighbours 8 Pd at 3.01 Å, 6 Ca at 3.47 Å
Pd ×8; neighbours 4 Ca at 3.01 Å, 4 Yb at 3.01 Å, 6 Pd at 3.47 Å
Volume 83.8 Å³ per formula unit, formation energy -61 kcal/mol

---

CaPdZn
Space group Pnma (No. 62), 12 atoms in the conventional cell
Cell: a = 7.091 Å, b = 4.369 Å, c = 7.726 Å
Ca ×4; neighbours 6 Pd at 3.02–3.55 Å, 6 Zn at 3.09–3.29 Å, 6 Ca at 3.66–4.37 Å
Zn ×4; neighbours 4 Pd at 2.61–2.66 Å, 6 Ca at 3.09–3.29 Å
Pd ×4; neighbours 4 Zn at 2.61–2.66 Å, 6 Ca at 3.02–3.55 Å
Volume 59.8 Å³ per formula unit, formation energy -42 kcal/mol

---

Ca2PdZn
Space group Amm2 (No. 38), 8 atoms in the conventional cell
Cell: a = 3.649 Å, b = 7.100 Å, c = 7.095 Å
Ca ×4; neighbours 4 Pd at 3.10 Å, 4 Zn at 3.10 Å, 6 Ca at 3.54–3.65 Å
Zn ×2; neighbours 8 Ca at 3.10 Å
Pd ×2; neighbours 8 Ca at 3.10 Å
Volume 91.9 Å³ per formula unit, formation energy -34 kcal/mol


# Crystal structures (±5 kJ/mol per atom)

CaZrPd
Space group F-43m (No. 216), 12 atoms in the conventional cell
Cell: a = 6.569 Å
Ca ×4 at 0.2500 0.7500 0.7500; neighbours 4 Pd at 2.84 Å, 4 Zr at 2.84 Å
Zr ×4 at 0.5000 0.5000 0.5000; neighbours 4 Ca at 2.84 Å, 6 Pd at 3.28 Å
Pd ×4 at 0.0000 0.5000 0.5000; neighbours 4 Ca at 2.84 Å, 6 Zr at 3.28 Å
Volume 70.9 Å³ per formula unit, formation energy 272 kJ/mol

---

CaPm3
Space group P6_3/mmc (No. 194), 8 atoms in the conventional cell
Cell: a = 7.369 Å, c = 5.919 Å
Ca ×2 at 0.6667 0.3333 0.2500; neighbours 12 Pm at 3.67–3.68 Å
Pm ×6 at 0.3267 0.1633 0.7500; neighbours 8 Pm at 3.61–3.76 Å, 4 Ca at 3.67–3.68 Å
Volume 139.2 Å³ per formula unit, formation energy 52 kJ/mol

---

Ca3Pm
Space group Fm-3m (No. 225), 16 atoms in the conventional cell
Cell: a = 8.568 Å
Ca ×8 at 0.7500 0.7500 0.2500; neighbours 10 Ca at 3.71–4.28 Å, 4 Pm at 3.71 Å
Ca ×4 at 0.5000 0.0000 0.0000; neighbours 8 Ca at 3.71 Å, 6 Pm at 4.28 Å
Pm ×4 at 0.5000 0.5000 0.0000; neighbours 14 Ca at 3.71–4.28 Å
Volume 157.3 Å³ per formula unit, formation energy 57 kJ/mol

---

CaPmPt2
Space group Fm-3m (No. 225), 16 atoms in the conventional cell
Cell: a = 6.978 Å
Ca ×4 at 0.5000 0.5000 0.5000; neighbours 8 Pt at 3.02 Å, 6 Pm at 3.49 Å
Pm ×4 at 0.5000 0.5000 0.0000; neighbours 8 Pt at 3.02 Å, 6 Ca at 3.49 Å, 12 Pm at 4.93 Å
Pt ×8 at 0.7500 0.2500 0.2500; neighbours 4 Pm at 3.02 Å, 4 Ca at 3.02 Å
Volume 84.9 Å³ per formula unit, formation energy -354 kJ/mol

---

CaPmZn2
Space group Fm-3m (No. 225), 16 atoms in the conventional cell
Cell: a = 7.274 Å
Ca ×4 at 0.0000 0.0000 0.0000; neighbours 8 Zn at 3.15 Å, 6 Pm at 3.64 Å
Pm ×4 at 0.5000 0.5000 0.5000; neighbours 8 Zn at 3.15 Å, 6 Ca at 3.64 Å
Zn ×8 at 0.7500 0.2500 0.2500; neighbours 4 Ca at 3.15 Å, 4 Pm at 3.15 Å
Volume 96.2 Å³ per formula unit, formation energy -103 kJ/mol

---

CaPr3
Space group P6_3/mmc (No. 194), 8 atoms in the conventional cell
Cell: a = 7.438 Å, c = 5.956 Å
Ca ×2 at 0.6667 0.3333 0.2500; neighbours 12 Pr at 3.69–3.72 Å
Pr ×6 at 0.3275 0.1638 0.7500; neighbours 8 Pr at 3.65–3.78 Å, 4 Ca at 3.69–3.72 Å
Volume 142.7 Å³ per formula unit, formation energy 46 kJ/mol

---

CaPrRh2
Space group Fm-3m (No. 225), 16 atoms in the conventional cell
Cell: a = 6.883 Å
Ca ×4 at 0.0000 0.0000 0.5000; neighbours 8 Rh at 2.98 Å, 6 Pr at 3.44 Å
Pr ×4 at 0.5000 0.0000 0.5000; neighbours 8 Rh at 2.98 Å, 6 Ca at 3.44 Å, 12 Pr at 4.87 Å
Rh ×8 at 0.7500 0.7500 0.2500; neighbours 4 Ca at 2.98 Å, 4 Pr at 2.98 Å, 6 Rh at 3.44 Å
Volume 81.5 Å³ per formula unit, formation energy -177 kJ/mol

---

CaPr2S4
Space group I-42d (No. 122), 28 atoms in the conventional cell
Cell: a = 8.487 Å, c = 8.543 Å
Ca ×4 at 0.0000 0.5000 0.2500; neighbours 8 S at 2.84–3.07 Å
Pr ×8 at 0.7500 0.3713 0.8750; neighbours 8 S at 2.84–3.06 Å
S ×16 at 0.6784 0.0737 0.0545; neighbours 2 Ca at 2.84–3.07 Å, 4 Pr at 2.84–3.06 Å
Volume 153.8 Å³ per formula unit, formation energy -1638 kJ/mol